Relaxed crystal structure (computed, from a machine-learned potential, ±0.7 kcal/mol per atom)

MgCoYW2O8
Space group P1 (No. 1), 13 atoms in the conventional cell
Cell: a = 5.128 Å, b = 5.809 Å, c = 5.908 Å, α = 107.31 °, β = 91.99 °, γ = 113.80 °
Y ×1 at 0.4429 0.0546 0.7138; neighbours 6 O at 2.12–2.38 Å
Mg ×1 at 0.7969 0.6753 0.8336; neighbours 5 O at 1.93–2.18 Å
Co ×1 at 0.9789 0.1732 0.4506; neighbours 5 O at 1.95–2.24 Å
W ×1 at 0.6688 0.5599 0.3109; neighbours 6 O at 1.93–2.19 Å, 1 W at 2.54 Å
W ×1 at 0.2617 0.5975 0.0895; neighbours 6 O at 1.90–2.17 Å, 1 W at 2.54 Å
O ×1 at 0.7345 0.8554 0.6054; neighbours 1 W at 1.95 Å, 1 Mg at 2.02 Å, 1 Y at 2.24 Å, 1 Co at 2.24 Å
O ×1 at 0.7158 0.3566 0.5207; neighbours 1 Co at 2.02 Å, 1 W at 2.02 Å, 1 Mg at 2.08 Å, 1 Y at 2.38 Å
O ×1 at 0.6843 0.8386 0.1465; neighbours 2 W at 2.00–2.10 Å, 1 Mg at 2.03 Å, 1 Co at 2.16 Å
O ×1 at 0.7926 0.4009 0.0184; neighbours 2 W at 1.96–2.17 Å, 1 Mg at 2.18 Å, 1 Y at 2.28 Å
O ×1 at 0.2122 0.8236 0.9220; neighbours 1 Mg at 1.93 Å, 1 W at 1.95 Å, 1 Y at 2.12 Å
O ×1 at 0.2540 0.3552 0.7880; neighbours 1 W at 1.90 Å, 1 Co at 2.10 Å, 1 Y at 2.26 Å
O ×1 at 0.2569 0.3389 0.2634; neighbours 2 W at 1.93–2.05 Å, 1 Co at 1.95 Å
O ×1 at 0.1402 0.7809 0.3697; neighbours 2 W at 1.95–2.19 Å, 1 Y at 2.22 Å
Volume 151.3 Å³ per formula unit, formation energy -725 kcal/mol

Crystal structures of Cu3YW6O24 (±7 meV/atom)

1) P2/c, 388.5 Å³ per formula unit, relative energy 3 meV/atom
   Y: 8 O at 2.13–3.11 Å
   Cu: 6 O at 1.93–2.06 Å
   W: 6 O at 1.75–2.25 Å
   O: 1 to 2 W at 1.75–2.25 Å, 0 to 1 Cu at 1.93–2.06 Å, 0 to 1 Y at 2.13–3.11 Å

2) P1, 441.0 Å³ per formula unit, relative energy 0 meV/atom
   Y: 7 O at 2.22–2.55 Å
   Cu: 4 O at 1.81–1.90 Å
   W: 6 O at 1.70–2.32 Å
   O: 1 to 2 W at 1.70–2.32 Å, 0 to 1 Y at 2.22–2.55 Å, 0 to 1 Cu at 1.81–1.90 Å

Crystal structures of YMnW2O8

a) P1, 147.1 Å³ per formula unit, relative energy 42 meV/atom
   Y: 7 O at 2.22–2.54 Å
   Mn: 4 O at 2.04–2.19 Å
   W: 6 O at 1.75–2.21 Å
   O: 1 to 2 W at 1.75–2.21 Å, 0 to 1 Y at 2.22–2.54 Å, 0 to 1 Mn at 2.04–2.19 Å

b) P-1, 143.2 Å³ per formula unit, relative energy 0 meV/atom
   Y: 8 O at 2.18–3.10 Å
   Mn: 6 O at 2.07–2.64 Å
   W: 6 O at 1.77–2.16 Å
   O: 1 to 2 W at 1.77–2.16 Å, 0 to 1 Mn at 2.07–2.64 Å, 1 Y at 2.18–3.10 Å